## Relaxed crystal structures (computed, ±0.03 eV/atom)

Ba2MgPrRuO6
Space group P1 (No. 1), 11 atoms in the conventional cell
Cell: a = 5.820 Å, b = 5.833 Å, c = 6.468 Å, α = 63.82 °, β = 63.42 °, γ = 60.53 °
Ba ×1 at 0.6007 0.6029 0.6406; neighbours 9 O at 2.63–3.24 Å
Ba ×1 at 0.3582 0.3562 0.3697; neighbours 9 O at 2.69–3.26 Å
Pr ×1 at 0.1495 0.1519 0.9942; neighbours 6 O at 2.30–2.33 Å
Mg ×1 at 0.8034 0.7995 0.0351; neighbours 6 O at 2.15–2.25 Å
Ru ×1 at 0.9770 0.9764 0.5123; neighbours 6 O at 2.01–2.19 Å
O ×1 at 0.0916 0.0119 0.7447; neighbours 1 Ru at 2.01 Å, 1 Mg at 2.25 Å, 1 Pr at 2.30 Å, 3 Ba at 2.76–3.24 Å
O ×1 at 0.0134 0.5920 0.7484; neighbours 1 Ru at 2.05 Å, 1 Mg at 2.21 Å, 1 Pr at 2.30 Å, 3 Ba at 2.75–3.20 Å
O ×1 at 0.9324 0.3943 0.2762; neighbours 1 Mg at 2.15 Å, 1 Ru at 2.19 Å, 1 Pr at 2.32 Å, 3 Ba at 2.63–3.22 Å
O ×1 at 0.3879 0.8436 0.2783; neighbours 1 Ru at 2.14 Å, 1 Mg at 2.17 Å, 1 Pr at 2.33 Å, 3 Ba at 2.64–3.21 Å
O ×1 at 0.8406 0.9349 0.2787; neighbours 1 Ru at 2.13 Å, 1 Mg at 2.17 Å, 1 Pr at 2.33 Å, 3 Ba at 2.63–3.26 Å
O ×1 at 0.5954 0.0864 0.7468; neighbours 1 Ru at 2.02 Å, 1 Mg at 2.24 Å, 1 Pr at 2.30 Å, 3 Ba at 2.79–3.17 Å
Volume 163.9 Å³ per formula unit, formation energy -2.630 eV/atom

Ba6MgPr2Ru4O18
Space group P-6m2 (No. 187), 31 atoms in the conventional cell
Cell: a = 5.919 Å, c = 15.186 Å
Ba ×2 at 0.6667 0.3333 0.3632; neighbours 12 O at 2.75–3.48 Å
Ba ×1 at 0.3333 0.6667 0.0000; neighbours 12 O at 2.96–3.03 Å
Ba ×2 at 0.0000 0.0000 0.2014; neighbours 12 O at 2.66–3.57 Å
Ba ×1 at 0.3333 0.6667 0.5000; neighbours 12 O at 2.96–3.01 Å
Pr ×2 at 0.3333 0.6667 0.2524; neighbours 6 O at 2.28–2.30 Å
Mg ×1 at 0.0000 0.0000 0.0000; neighbours 3 O at 1.84 Å
Ru ×2 at 0.6667 0.3333 0.0902; neighbours 6 O at 1.92–2.09 Å, 1 Ru at 2.74 Å
Ru ×2 at 0.0000 0.0000 0.5804; neighbours 6 O at 1.98–2.03 Å, 1 Ru at 2.44 Å
O ×6 at 0.5105 0.4895 0.8400; neighbours 1 Ru at 1.92 Å, 1 Pr at 2.30 Å, 4 Ba at 3.03–3.48 Å
O ×6 at 0.6891 0.8446 0.3421; neighbours 1 Ru at 1.98 Å, 1 Pr at 2.28 Å, 4 Ba at 2.66–3.01 Å
O ×3 at 0.8207 0.6413 0.0000; neighbours 1 Mg at 1.84 Å, 2 Ru at 2.09 Å, 4 Ba at 2.96–3.57 Å
O ×3 at 0.8423 0.1577 0.5000; neighbours 2 Ru at 2.03 Å, 4 Ba at 2.75–2.96 Å
Volume 460.7 Å³ per formula unit, formation energy -2.390 eV/atom

Ba2MgPrRuO6
Space group P1 (No. 1), 11 atoms in the conventional cell
Cell: a = 5.822 Å, b = 5.948 Å, c = 6.164 Å, α = 67.30 °, β = 67.71 °, γ = 61.53 °
Ba ×1 at 0.7334 0.7864 0.7403; neighbours 10 O at 2.70–3.36 Å
Ba ×1 at 0.1720 0.2298 0.3996; neighbours 9 O at 2.47–3.53 Å
Pr ×1 at 0.9886 0.0005 0.0254; neighbours 6 O at 2.20–2.56 Å
Mg ×1 at 0.3735 0.4570 0.8977; neighbours 4 O at 1.90–2.01 Å
Ru ×1 at 0.5232 0.5051 0.4427; neighbours 6 O at 1.95–2.50 Å
O ×1 at 0.3410 0.6204 0.1444; neighbours 1 Mg at 2.01 Å, 1 Ru at 2.19 Å, 1 Pr at 2.30 Å, 2 Ba at 2.65–2.89 Å
O ×1 at 0.2670 0.2560 0.7914; neighbours 1 Mg at 1.97 Å, 1 Pr at 2.43 Å, 1 Ru at 2.50 Å, 4 Ba at 2.75–3.53 Å
O ×1 at 0.7388 0.7218 0.2205; neighbours 1 Ru at 2.00 Å, 1 Pr at 2.40 Å, 4 Ba at 2.84–3.40 Å
O ×1 at 0.2348 0.7830 0.6700; neighbours 1 Mg at 1.91 Å, 1 Ru at 2.21 Å, 3 Ba at 2.47–3.10 Å, 1 Pr at 2.56 Å
O ×1 at 0.7409 0.3294 0.7262; neighbours 1 Mg at 1.90 Å, 1 Ru at 2.18 Å, 1 Pr at 2.42 Å, 3 Ba at 2.52–3.22 Å
O ×1 at 0.7539 0.1803 0.3350; neighbours 1 Ru at 1.95 Å, 1 Pr at 2.20 Å, 3 Ba at 2.70–3.14 Å
Volume 168.0 Å³ per formula unit, formation energy -2.464 eV/atom